## Polymorphs of SnP2O9 (computed, ±8 kJ/mol)

A) C2/c, 156.6 Å³ per formula unit, energy above the lowest 0.0 kJ/mol
   Sn: 6 O at 2.01 Å
   P: 4 O at 1.51–1.62 Å
   O: 1 P at 1.51 Å, 1 Sn at 2.01 Å
   O: 1 P at 1.51 Å, 1 Sn at 2.01 Å
   O: 1 O at 1.44 Å, 1 P at 1.62 Å
   O: 1 P at 1.51 Å, 1 Sn at 2.02 Å
   O: 2 O at 1.44 Å

B) C2/c, 149.1 Å³ per formula unit, energy above the lowest 366.6 kJ/mol
   Sn: 6 O at 2.02 Å
   P: 4 O at 1.51–1.60 Å
   O: 1 P at 1.51 Å, 1 Sn at 2.02 Å
   O: 1 P at 1.52 Å, 1 Sn at 2.03 Å
   O: 1 P at 1.52 Å, 1 Sn at 2.02 Å
   O: 1 P at 1.60 Å

---

## Polymorphs of SnP3O9 (±2 kcal/mol)

A) P312, 208.2 Å³ per formula unit, relative energy 0.0 kcal/mol; a = 6.791 Å, c = 10.425 Å
   Sn: 6 O at 2.01–2.48 Å
   P: 4 O at 1.46–1.59 Å
   O: 1 to 2 P at 1.46–1.59 Å, 0 to 1 Sn at 2.01–2.48 Å
B) P2_12_12_1, 180.1 Å³ per formula unit, relative energy 30.5 kcal/mol; a = 5.044 Å, b = 11.390 Å, c = 12.535 Å
   Sn: 6 O at 2.06–2.71 Å
   P: 4 O at 1.47–1.63 Å
   O: 1 to 2 P at 1.47–1.63 Å, 0 to 1 Sn at 2.06–2.71 Å
C) P-1, 188.1 Å³ per formula unit, relative energy 6.5 kcal/mol; a = 8.782 Å, b = 9.963 Å, c = 10.597 Å, α = 109.2 °, β = 106.4 °, γ = 108.1 °
   Sn: 5 to 6 O at 1.98–2.79 Å
   P: 4 O at 1.44–1.65 Å
   O: 1 to 2 P at 1.44–1.65 Å, 0 to 1 Sn at 1.98–2.79 Å
D) P2_12_12_1, 168.6 Å³ per formula unit, relative energy 22.8 kcal/mol; a = 8.640 Å, b = 8.777 Å, c = 8.894 Å
   Sn: 6 O at 2.15–2.28 Å
   P: 4 O at 1.48–1.60 Å
   O: 1 to 2 P at 1.48–1.60 Å, 0 to 1 Sn at 2.15–2.28 Å
E) P2_1, 184.7 Å³ per formula unit, relative energy 1.0 kcal/mol; a = 8.738 Å, b = 8.526 Å, c = 9.922 Å, β = 91.6 °
   Sn: 6 O at 2.00–2.70 Å
   P: 4 O at 1.46–1.63 Å
   O: 1 to 2 P at 1.46–1.63 Å, 0 to 1 Sn at 2.00–2.70 Å
F) P-6c2, 196.7 Å³ per formula unit, relative energy 29.5 kcal/mol; a = 6.698 Å, c = 10.126 Å
   Sn: 6 O at 2.19 Å
   P: 4 O at 1.49–1.59 Å
   O: 1 to 2 P at 1.49–1.59 Å, 0 to 1 Sn at 2.19 Å